# Relaxed crystal structures (calculated, machine-learned potential, ±0.03 eV/atom)

### Fe2Te3O9
Space group Pnma (No. 62), 56 atoms in the conventional cell
Cell: a = 7.787 Å, b = 17.687 Å, c = 5.274 Å
Fe ×8; neighbours 6 O at 1.99–2.18 Å
Te ×8; neighbours 4 O at 1.90–2.43 Å
Te ×4; neighbours 3 O at 1.90 Å
O ×8; neighbours 1 Te at 1.90 Å, 1 Fe at 1.99 Å
O ×4; neighbours 1 Te at 1.90 Å
O ×8; neighbours 1 Te at 1.96 Å, 2 Fe at 1.99–2.02 Å
O ×8; neighbours 1 Te at 1.93 Å, 2 Fe at 2.00–2.18 Å
O ×8; neighbours 2 Te at 1.91–2.43 Å, 1 Fe at 2.06 Å
Volume 181.6 Å³ per formula unit, formation energy −1.343 eV/atom

---

### Fe7Ti3O15
Space group P1 (No. 1), 50 atoms in the conventional cell
Cell: a = 5.434 Å, b = 8.747 Å, c = 11.468 Å, α = 75.29 °, β = 81.98 °, γ = 74.41 °
Ti ×1; neighbours 6 O at 1.86–2.10 Å
Ti ×1; neighbours 6 O at 1.85–2.17 Å
Ti ×1; neighbours 6 O at 1.86–2.10 Å
Ti ×1; neighbours 6 O at 1.88–2.10 Å
Ti ×1; neighbours 6 O at 1.85–2.16 Å
Ti ×1; neighbours 6 O at 1.85–2.17 Å
Fe ×1; neighbours 6 O at 1.93–2.11 Å
Fe ×1; neighbours 6 O at 1.95–2.14 Å
Fe ×1; neighbours 6 O at 1.94–2.14 Å
Fe ×1; neighbours 6 O at 1.94–2.14 Å
Fe ×1; neighbours 6 O at 2.04–2.13 Å
Fe ×1; neighbours 6 O at 1.94–2.11 Å
Fe ×1; neighbours 6 O at 1.95–2.14 Å
Fe ×1; neighbours 6 O at 2.02–2.17 Å
Fe ×1; neighbours 6 O at 1.94–2.13 Å
Fe ×1; neighbours 6 O at 1.95–2.13 Å
Fe ×1; neighbours 6 O at 2.04–2.12 Å
Fe ×1; neighbours 6 O at 1.93–2.11 Å
Fe ×1; neighbours 6 O at 2.03–2.17 Å
Fe ×1; neighbours 6 O at 2.02–2.18 Å
O ×1; neighbours 2 Ti at 1.89–2.17 Å, 2 Fe at 1.98–2.17 Å
O ×1; neighbours 1 Ti at 1.88 Å, 3 Fe at 2.02–2.14 Å
O ×1; neighbours 3 Fe at 1.94–2.13 Å, 1 Ti at 2.06 Å
O ×1; neighbours 3 Fe at 1.93–2.12 Å, 1 Ti at 2.10 Å
O ×1; neighbours 1 Ti at 1.88 Å, 3 Fe at 2.04–2.12 Å
O ×1; neighbours 3 Fe at 1.95–2.17 Å, 1 Ti at 2.06 Å
O ×1; neighbours 1 Ti at 1.87 Å, 3 Fe at 2.05–2.14 Å
O ×1; neighbours 3 Fe at 1.93–2.13 Å, 1 Ti at 2.10 Å
O ×1; neighbours 3 Fe at 1.95–2.15 Å, 1 Ti at 2.04 Å
O ×1; neighbours 2 Ti at 1.89–2.09 Å, 2 Fe at 2.08–2.11 Å
O ×1; neighbours 1 Ti at 1.86 Å, 3 Fe at 2.07–2.13 Å
O ×1; neighbours 3 Fe at 1.94–2.12 Å, 1 Ti at 2.08 Å
O ×1; neighbours 1 Ti at 1.88 Å, 3 Fe at 2.02–2.14 Å
O ×1; neighbours 3 Fe at 1.96–2.12 Å, 1 Ti at 2.06 Å
O ×1; neighbours 3 Fe at 1.94–2.12 Å, 1 Ti at 2.08 Å
O ×1; neighbours 1 Ti at 1.88 Å, 3 Fe at 2.04–2.13 Å
O ×1; neighbours 1 Ti at 1.85 Å, 3 Fe at 2.05–2.13 Å
O ×1; neighbours 3 Fe at 1.93–2.11 Å, 1 Ti at 2.09 Å
O ×1; neighbours 1 Ti at 1.85 Å, 3 Fe at 2.05–2.14 Å
O ×1; neighbours 3 Fe at 1.94–2.12 Å, 1 Ti at 2.08 Å
O ×1; neighbours 3 Fe at 1.94–2.13 Å, 1 Ti at 2.08 Å
O ×1; neighbours 1 Ti at 1.85 Å, 3 Fe at 2.03–2.14 Å
O ×1; neighbours 2 Ti at 1.89–2.10 Å, 2 Fe at 2.06–2.10 Å
O ×1; neighbours 2 Ti at 1.88–2.17 Å, 2 Fe at 1.99–2.18 Å
O ×1; neighbours 1 Ti at 1.86 Å, 3 Fe at 2.06–2.12 Å
O ×1; neighbours 2 Ti at 1.89–2.16 Å, 2 Fe at 1.99–2.17 Å
O ×1; neighbours 1 Ti at 1.87 Å, 3 Fe at 2.07–2.11 Å
O ×1; neighbours 2 Ti at 1.90–2.08 Å, 2 Fe at 2.07–2.11 Å
O ×1; neighbours 3 Fe at 1.94–2.15 Å, 1 Ti at 2.06 Å
O ×1; neighbours 1 Ti at 1.86 Å, 3 Fe at 2.05–2.13 Å
Volume 253.2 Å³ per formula unit, formation energy −2.220 eV/atom

---

### Fe7Ti3O15
Space group P1 (No. 1), 50 atoms in the conventional cell
Cell: a = 5.048 Å, b = 5.437 Å, c = 20.897 Å, α = 94.53 °, β = 90.04 °, γ = 117.64 °
Ti ×1; neighbours 6 O at 1.86–2.11 Å
Ti ×1; neighbours 6 O at 1.86–2.09 Å
Ti ×1; neighbours 6 O at 1.85–2.09 Å, 1 Fe at 2.83 Å
Ti ×1; neighbours 6 O at 1.86–2.13 Å
Ti ×1; neighbours 6 O at 1.85–2.09 Å
Ti ×1; neighbours 6 O at 1.87–2.12 Å
Fe ×1; neighbours 6 O at 1.98–2.18 Å
Fe ×1; neighbours 6 O at 2.03–2.14 Å
Fe ×1; neighbours 6 O at 1.95–2.11 Å
Fe ×1; neighbours 6 O at 1.95–2.14 Å
Fe ×1; neighbours 6 O at 2.03–2.14 Å, 1 Ti at 2.83 Å
Fe ×1; neighbours 6 O at 1.93–2.17 Å
Fe ×1; neighbours 6 O at 1.93–2.16 Å
Fe ×1; neighbours 6 O at 1.99–2.18 Å
Fe ×1; neighbours 6 O at 1.96–2.13 Å
Fe ×1; neighbours 6 O at 1.93–2.13 Å
Fe ×1; neighbours 6 O at 1.93–2.13 Å
Fe ×1; neighbours 6 O at 1.92–2.18 Å
Fe ×1; neighbours 6 O at 1.94–2.13 Å
Fe ×1; neighbours 6 O at 2.04–2.15 Å
O ×1; neighbours 1 Ti at 1.86 Å, 3 Fe at 2.07–2.12 Å
O ×1; neighbours 1 Ti at 1.88 Å, 3 Fe at 2.03–2.14 Å
O ×1; neighbours 2 Ti at 1.87–2.12 Å, 2 Fe at 2.04–2.13 Å
O ×1; neighbours 3 Fe at 1.95–2.13 Å, 1 Ti at 2.03 Å
O ×1; neighbours 2 Ti at 1.91–2.11 Å, 2 Fe at 1.98–2.18 Å
O ×1; neighbours 1 Ti at 1.87 Å, 3 Fe at 2.04–2.12 Å
O ×1; neighbours 3 Fe at 1.95–2.11 Å, 1 Ti at 2.09 Å
O ×1; neighbours 2 Ti at 1.96 Å, 2 Fe at 2.16 Å
O ×1; neighbours 1 Ti at 1.86 Å, 3 Fe at 2.05–2.14 Å
O ×1; neighbours 3 Fe at 1.93–2.11 Å, 1 Ti at 2.09 Å
O ×1; neighbours 3 Fe at 1.95–2.14 Å, 1 Ti at 2.07 Å
O ×1; neighbours 1 Ti at 1.85 Å, 3 Fe at 2.04–2.13 Å
O ×1; neighbours 3 Fe at 1.93–2.12 Å, 1 Ti at 2.09 Å
O ×1; neighbours 1 Ti at 1.86 Å, 3 Fe at 2.03–2.12 Å
O ×1; neighbours 1 Ti at 1.87 Å, 3 Fe at 2.04–2.12 Å
O ×1; neighbours 3 Fe at 1.95–2.11 Å, 1 Ti at 2.06 Å
O ×1; neighbours 3 Fe at 1.95–2.14 Å, 1 Ti at 2.07 Å
O ×1; neighbours 2 Ti at 1.89–2.09 Å, 2 Fe at 2.06–2.13 Å
O ×1; neighbours 3 Fe at 1.95–2.13 Å, 1 Ti at 2.03 Å
O ×1; neighbours 3 Fe at 1.93–2.08 Å, 1 Ti at 2.05 Å
O ×1; neighbours 1 Ti at 1.87 Å, 3 Fe at 2.06–2.13 Å
O ×1; neighbours 1 Ti at 1.90 Å, 3 Fe at 2.00–2.18 Å
O ×1; neighbours 3 Fe at 1.93–2.16 Å, 1 Ti at 2.07 Å
O ×1; neighbours 3 Fe at 1.94–2.15 Å, 1 Ti at 2.05 Å
O ×1; neighbours 2 Ti at 1.89–2.13 Å, 2 Fe at 2.00–2.18 Å
O ×1; neighbours 3 Fe at 1.92–2.12 Å, 1 Ti at 2.06 Å
O ×1; neighbours 3 Fe at 1.95–2.10 Å, 1 Ti at 2.08 Å
O ×1; neighbours 2 Ti at 1.87–2.10 Å, 2 Fe at 2.04–2.15 Å
O ×1; neighbours 1 Ti at 1.85 Å, 3 Fe at 2.04–2.12 Å
O ×1; neighbours 1 Ti at 1.88 Å, 3 Fe at 2.04–2.13 Å
Volume 253.0 Å³ per formula unit, formation energy −2.217 eV/atom

---

### Fe2Ti4O
Space group F-43m (No. 216), 112 atoms in the conventional cell
Cell: a = 11.328 Å
Ti ×24; neighbours 2 O at 2.11 Å, 4 Fe at 2.72–2.94 Å, 2 Ti at 2.94 Å
Ti ×24; neighbours 2 O at 2.14 Å, 2 Ti at 2.68 Å, 4 Fe at 2.89 Å
Ti ×16; neighbours 3 Fe at 2.48 Å, 9 Ti at 2.67–2.94 Å
Fe ×16; neighbours 3 Fe at 2.41 Å, 9 Ti at 2.48–2.94 Å
Fe ×16; neighbours 6 Fe at 2.41–2.58 Å, 6 Ti at 2.72–2.90 Å
O ×16; neighbours 6 Ti at 2.11–2.14 Å
Volume 90.9 Å³ per formula unit, formation energy −0.868 eV/atom

---

### Fe6Ti4O15
Space group P-1 (No. 2), 50 atoms in the conventional cell
Cell: a = 7.423 Å, b = 8.761 Å, c = 9.049 Å, α = 80.55 °, β = 71.60 °, γ = 66.93 °
Ti ×2; neighbours 6 O at 1.84–2.13 Å
Ti ×2; neighbours 6 O at 1.85–2.12 Å
Ti ×2; neighbours 6 O at 1.85–2.11 Å
Ti ×2; neighbours 6 O at 1.84–2.12 Å
Fe ×2; neighbours 6 O at 2.00–2.22 Å
Fe ×2; neighbours 6 O at 1.96–2.13 Å
Fe ×2; neighbours 6 O at 1.93–2.15 Å
Fe ×2; neighbours 6 O at 2.02–2.20 Å
Fe ×2; neighbours 6 O at 2.01–2.21 Å
Fe ×2; neighbours 6 O at 2.03–2.17 Å
O ×2; neighbours 3 Fe at 1.94–2.09 Å, 1 Ti at 2.05 Å
O ×2; neighbours 3 Fe at 1.96–2.11 Å, 1 Ti at 2.13 Å
O ×2; neighbours 1 Ti at 1.84 Å, 3 Fe at 2.07–2.17 Å
O ×2; neighbours 2 Ti at 1.91–2.08 Å, 2 Fe at 2.07–2.11 Å
O ×2; neighbours 2 Ti at 1.86–2.06 Å, 2 Fe at 2.09–2.17 Å
O ×2; neighbours 2 Ti at 1.87–2.12 Å, 2 Fe at 2.07–2.13 Å
O ×2; neighbours 2 Ti at 1.90–2.12 Å, 2 Fe at 1.99–2.22 Å
O ×2; neighbours 2 Ti at 1.87–2.05 Å, 2 Fe at 2.09–2.17 Å
O ×2; neighbours 2 Ti at 1.86–2.11 Å, 2 Fe at 2.03–2.21 Å
O ×2; neighbours 1 Ti at 1.85 Å, 3 Fe at 2.08–2.13 Å
O ×2; neighbours 1 Ti at 1.84 Å, 3 Fe at 2.01–2.17 Å
O ×2; neighbours 3 Fe at 1.93–2.15 Å, 1 Ti at 1.99 Å
O ×2; neighbours 2 Ti at 1.85–2.10 Å, 2 Fe at 2.07–2.15 Å
O ×2; neighbours 2 Ti at 1.89–2.07 Å, 2 Fe at 2.04–2.18 Å
O ×2; neighbours 2 Ti at 1.94–2.12 Å, 2 Fe at 1.98–2.20 Å
Volume 256.6 Å³ per formula unit, formation energy −2.391 eV/atom

---

### Fe9Ti3O16
Space group Pnnm (No. 58), 56 atoms in the conventional cell
Cell: a = 8.461 Å, b = 11.939 Å, c = 5.988 Å
Ti ×4; neighbours 6 O at 1.94–2.04 Å
Ti ×2; neighbours 6 O at 1.97–2.00 Å
Fe ×8; neighbours 6 O at 2.00–2.15 Å
Fe ×4; neighbours 4 O at 1.97–2.03 Å
Fe ×4; neighbours 4 O at 1.87–1.90 Å
Fe ×2; neighbours 6 O at 2.00–2.17 Å
O ×4; neighbours 3 Fe at 1.88–2.12 Å, 1 Ti at 2.00 Å
O ×4; neighbours 1 Ti at 1.98 Å, 3 Fe at 2.01–2.04 Å
O ×4; neighbours 4 Fe at 1.97–2.00 Å
O ×4; neighbours 3 Fe at 1.87–2.13 Å, 1 Ti at 1.95 Å
O ×8; neighbours 2 Ti at 1.97–2.04 Å, 2 Fe at 2.03–2.14 Å
O ×8; neighbours 3 Fe at 1.90–2.17 Å, 1 Ti at 1.94 Å
Volume 302.4 Å³ per formula unit, formation energy −2.083 eV/atom

---

### Fe13Ti7O30
Space group P1 (No. 1), 50 atoms in the conventional cell
Cell: a = 5.067 Å, b = 5.426 Å, c = 20.991 Å, α = 86.09 °, β = 89.96 °, γ = 62.19 °
Ti ×1; neighbours 6 O at 1.84–2.19 Å
Ti ×1; neighbours 6 O at 1.83–2.12 Å
Ti ×1; neighbours 6 O at 1.88–2.10 Å
Ti ×1; neighbours 6 O at 1.85–2.11 Å
Ti ×1; neighbours 6 O at 1.85–2.08 Å, 1 Ti at 2.86 Å
Ti ×1; neighbours 6 O at 1.82–2.20 Å, 1 Ti at 2.86 Å
Ti ×1; neighbours 6 O at 1.86–2.10 Å, 1 Fe at 2.79 Å
Fe ×1; neighbours 6 O at 1.98–2.22 Å
Fe ×1; neighbours 6 O at 1.93–2.16 Å
Fe ×1; neighbours 6 O at 1.95–2.12 Å
Fe ×1; neighbours 6 O at 1.97–2.09 Å
Fe ×1; neighbours 6 O at 2.02–2.15 Å
Fe ×1; neighbours 6 O at 1.97–2.21 Å
Fe ×1; neighbours 6 O at 1.91–2.25 Å
Fe ×1; neighbours 6 O at 1.97–2.08 Å, 1 Ti at 2.79 Å
Fe ×1; neighbours 6 O at 1.94–2.20 Å
Fe ×1; neighbours 6 O at 1.96–2.22 Å
Fe ×1; neighbours 6 O at 2.02–2.29 Å
Fe ×1; neighbours 6 O at 1.93–2.18 Å
Fe ×1; neighbours 6 O at 1.96–2.22 Å
O ×1; neighbours 2 Ti at 1.92–2.08 Å, 2 Fe at 2.05–2.09 Å
O ×1; neighbours 3 Fe at 1.93–2.08 Å, 1 Ti at 2.09 Å
O ×1; neighbours 1 Ti at 1.84 Å, 3 Fe at 2.08–2.12 Å
O ×1; neighbours 1 Ti at 1.91 Å, 3 Fe at 2.01–2.14 Å
O ×1; neighbours 2 Ti at 1.83–2.11 Å, 2 Fe at 2.06–2.22 Å
O ×1; neighbours 3 Fe at 1.95–2.10 Å, 1 Ti at 2.07 Å
O ×1; neighbours 2 Ti at 1.89–2.19 Å, 2 Fe at 1.97–2.16 Å
O ×1; neighbours 2 Ti at 1.90–2.11 Å, 2 Fe at 2.00–2.21 Å
O ×1; neighbours 3 Fe at 1.95–2.08 Å, 1 Ti at 2.12 Å
O ×1; neighbours 2 Ti at 1.86–2.10 Å, 2 Fe at 2.04–2.15 Å
O ×1; neighbours 1 Ti at 1.90 Å, 3 Fe at 1.99–2.16 Å
O ×1; neighbours 1 Ti at 1.89 Å, 3 Fe at 2.08–2.10 Å
O ×1; neighbours 1 Ti at 1.85 Å, 3 Fe at 2.08–2.11 Å
O ×1; neighbours 1 Ti at 1.85 Å, 3 Fe at 2.05–2.14 Å
O ×1; neighbours 2 Ti at 1.88–2.10 Å, 2 Fe at 2.02–2.16 Å
O ×1; neighbours 2 Fe at 1.96 Å, 2 Ti at 2.08–2.20 Å
O ×1; neighbours 3 Fe at 1.91–2.13 Å, 1 Ti at 2.05 Å
O ×1; neighbours 2 Ti at 1.91–1.94 Å, 2 Fe at 2.15–2.29 Å
O ×1; neighbours 3 Fe at 1.94–2.10 Å, 1 Ti at 2.08 Å
O ×1; neighbours 1 Ti at 1.82 Å, 3 Fe at 2.01–2.19 Å
O ×1; neighbours 2 Ti at 1.92–1.98 Å, 2 Fe at 2.20–2.25 Å
O ×1; neighbours 3 Fe at 1.96–2.04 Å, 1 Ti at 1.97 Å
O ×1; neighbours 2 Fe at 1.95–2.05 Å, 2 Ti at 2.03–2.06 Å
O ×1; neighbours 1 Ti at 1.88 Å, 3 Fe at 1.97–2.22 Å
O ×1; neighbours 2 Ti at 1.95–2.05 Å, 2 Fe at 2.02–2.09 Å
O ×1; neighbours 2 Ti at 1.90–1.99 Å, 2 Fe at 2.18–2.20 Å
O ×1; neighbours 1 Ti at 1.86 Å, 3 Fe at 1.98–2.22 Å
O ×1; neighbours 3 Fe at 1.94–2.07 Å, 1 Ti at 1.98 Å
O ×1; neighbours 3 Fe at 1.93–2.07 Å, 1 Ti at 2.05 Å
O ×1; neighbours 3 Fe at 1.93–2.08 Å, 1 Ti at 2.10 Å
Volume 509.0 Å³ per formula unit, formation energy −2.292 eV/atom

---

### Fe13Ti11O36
Space group P1 (No. 1), 60 atoms in the conventional cell
Cell: a = 5.069 Å, b = 5.442 Å, c = 25.213 Å, α = 93.36 °, β = 90.67 °, γ = 116.85 °
Ti ×1; neighbours 6 O at 1.84–2.09 Å, 1 Ti at 2.83 Å
Ti ×1; neighbours 6 O at 1.89–2.08 Å, 1 Ti at 2.83 Å
Ti ×1; neighbours 6 O at 1.90–2.07 Å, 1 Ti at 2.81 Å
Ti ×1; neighbours 6 O at 1.90–2.07 Å, 1 Ti at 2.81 Å
Ti ×1; neighbours 6 O at 1.86–2.05 Å
Ti ×1; neighbours 6 O at 1.86–2.08 Å
Ti ×1; neighbours 6 O at 1.87–2.09 Å
Ti ×1; neighbours 6 O at 1.85–2.08 Å
Ti ×1; neighbours 6 O at 1.85–2.11 Å
Ti ×1; neighbours 6 O at 1.86–2.09 Å
Ti ×1; neighbours 6 O at 1.86–2.10 Å
Fe ×1; neighbours 6 O at 2.00–2.28 Å
Fe ×1; neighbours 6 O at 1.98–2.28 Å
Fe ×1; neighbours 6 O at 2.02–2.21 Å
Fe ×1; neighbours 6 O at 1.98–2.29 Å
Fe ×1; neighbours 6 O at 1.90–2.27 Å
Fe ×1; neighbours 6 O at 2.03–2.22 Å
Fe ×1; neighbours 6 O at 1.97–2.22 Å
Fe ×1; neighbours 6 O at 2.02–2.21 Å
Fe ×1; neighbours 6 O at 2.03–2.21 Å
Fe ×1; neighbours 6 O at 2.02–2.21 Å
Fe ×1; neighbours 6 O at 2.01–2.22 Å
Fe ×1; neighbours 6 O at 2.00–2.21 Å
Fe ×1; neighbours 6 O at 1.92–2.31 Å
O ×1; neighbours 2 Ti at 1.89–1.92 Å, 2 Fe at 2.19–2.28 Å
O ×1; neighbours 2 Ti at 1.90–1.92 Å, 2 Fe at 2.18–2.28 Å
O ×1; neighbours 2 Ti at 1.89–1.96 Å, 2 Fe at 2.21–2.31 Å
O ×1; neighbours 2 Ti at 1.97–2.01 Å, 2 Fe at 2.06 Å
O ×1; neighbours 2 Fe at 1.97–2.00 Å, 2 Ti at 2.08 Å
O ×1; neighbours 2 Ti at 1.91–1.93 Å, 2 Fe at 2.24–2.27 Å
O ×1; neighbours 2 Fe at 1.98–2.05 Å, 2 Ti at 1.98–2.06 Å
O ×1; neighbours 2 Ti at 1.90–1.96 Å, 2 Fe at 2.18–2.29 Å
O ×1; neighbours 2 Ti at 1.95–1.99 Å, 2 Fe at 2.17–2.19 Å
O ×1; neighbours 3 Fe at 1.90–2.05 Å, 1 Ti at 2.05 Å
O ×1; neighbours 2 Fe at 1.98–2.03 Å, 2 Ti at 1.99–2.07 Å
O ×1; neighbours 2 Ti at 1.86–2.07 Å, 2 Fe at 2.08–2.19 Å
O ×1; neighbours 2 Fe at 1.95–2.04 Å, 2 Ti at 2.05–2.07 Å
O ×1; neighbours 2 Ti at 1.87–2.08 Å, 2 Fe at 2.02–2.22 Å
O ×1; neighbours 1 Ti at 1.89 Å, 3 Fe at 2.07–2.09 Å
O ×1; neighbours 2 Ti at 1.87–2.08 Å, 2 Fe at 2.10–2.13 Å
O ×1; neighbours 3 Fe at 1.91–2.20 Å, 1 Ti at 2.02 Å
O ×1; neighbours 2 Ti at 1.86–2.09 Å, 2 Fe at 2.08–2.17 Å
O ×1; neighbours 2 Ti at 1.85–2.05 Å, 2 Fe at 2.07–2.21 Å
O ×1; neighbours 2 Ti at 1.88–2.09 Å, 2 Fe at 2.03–2.21 Å
O ×1; neighbours 2 Ti at 1.88–2.08 Å, 2 Fe at 2.09–2.13 Å
O ×1; neighbours 2 Ti at 1.88–2.09 Å, 2 Fe at 2.07–2.17 Å
O ×1; neighbours 2 Ti at 1.88–2.07 Å, 2 Fe at 2.03–2.22 Å
O ×1; neighbours 2 Ti at 1.87–2.10 Å, 2 Fe at 2.10–2.12 Å
O ×1; neighbours 2 Ti at 1.86–2.08 Å, 2 Fe at 2.07–2.17 Å
O ×1; neighbours 2 Ti at 1.88–2.08 Å, 2 Fe at 2.02–2.22 Å
O ×1; neighbours 2 Ti at 1.87–2.08 Å, 2 Fe at 2.08–2.15 Å
O ×1; neighbours 2 Ti at 1.87–2.11 Å, 2 Fe at 2.01–2.21 Å
O ×1; neighbours 2 Ti at 1.86–2.06 Å, 2 Fe at 2.08–2.21 Å
O ×1; neighbours 1 Ti at 1.85 Å, 3 Fe at 2.06–2.17 Å
O ×1; neighbours 2 Ti at 1.86–2.08 Å, 2 Fe at 2.09–2.15 Å
O ×1; neighbours 1 Ti at 1.84 Å, 3 Fe at 2.08–2.16 Å
O ×1; neighbours 2 Ti at 1.88–2.09 Å, 2 Fe at 2.02–2.20 Å
O ×1; neighbours 2 Fe at 1.95–2.07 Å, 2 Ti at 2.03 Å
O ×1; neighbours 2 Ti at 1.86–2.07 Å, 2 Fe at 2.09–2.19 Å
O ×1; neighbours 3 Fe at 1.92–2.09 Å, 1 Ti at 2.07 Å
Volume 618.9 Å³ per formula unit, formation energy −2.484 eV/atom